## Crystal structure (computed, ±0.05 eV/atom)

### Rb2CaH4
Space group I4/mmm (No. 139), 14 atoms in the conventional cell
Cell: a = 4.447 Å, c = 14.592 Å
Rb ×4; neighbours 9 H at 2.84–3.15 Å
Ca ×2; neighbours 6 H at 2.22–2.29 Å
H ×4; neighbours 2 Ca at 2.22 Å, 4 Rb at 3.10 Å
H ×4; neighbours 1 Ca at 2.29 Å, 5 Rb at 2.84–3.15 Å
Volume 144.3 Å³ per formula unit, formation energy -0.411 eV/atom

---

## Crystal structures (±0.03 eV per atom)

### Li6V3P8O29
Space group Cc (No. 9), 184 atoms in the conventional cell
Cell: a = 16.737 Å, b = 9.600 Å, c = 13.732 Å, β = 90.04 °
Li ×4 at 0.1662 0.9312 0.9375
Li ×4 at 0.3878 0.7014 0.4453
Li ×4 at 0.4567 0.7696 0.9400
Li ×4 at 0.0446 0.2592 0.5602
Li ×4 at 0.1670 0.5072 0.3875
Li ×4 at 0.3410 0.4222 0.5625
V ×4 at 0.4990 0.9269 0.7462
V ×4 at 0.2132 0.2219 0.2441
V ×4 at 0.2837 0.2709 0.7549
P ×4 at 0.1605 0.9312 0.1523
P ×4 at 0.3826 0.6974 0.6597
P ×4 at 0.3316 0.9882 0.8734
P ×4 at 0.4568 0.7774 0.1574
P ×4 at 0.0454 0.2797 0.3427
P ×4 at 0.1126 0.1963 0.8368
P ×4 at 0.1695 0.4910 0.6282
P ×4 at 0.3381 0.4324 0.3454
O ×4 at 0.1154 0.9017 0.4180
O ×4 at 0.1656 0.9128 0.6597
O ×4 at 0.2417 0.8650 0.1760
O ×4 at 0.2563 0.9191 0.8274
O ×4 at 0.3096 0.7884 0.6738
O ×4 at 0.3775 0.6262 0.9335
O ×4 at 0.3741 0.7135 0.1615
O ×4 at 0.3337 0.8555 0.3309
O ×4 at 0.3256 0.9953 0.9800
O ×4 at 0.4069 0.9142 0.8354
O ×4 at 0.4593 0.7849 0.6594
O ×4 at 0.0015 0.2163 0.2498
O ×4 at 0.4970 0.7502 0.4314
O ×4 at 0.4995 0.7562 0.0657
O ×4 at 0.4515 0.9368 0.1829
O ×4 at 0.0397 0.2944 0.8387
O ×4 at 0.1009 0.1180 0.7361
O ×4 at 0.1272 0.1247 0.5600
O ×4 at 0.1264 0.2088 0.3434
O ×4 at 0.0580 0.4358 0.3252
O ×4 at 0.0931 0.4140 0.6621
O ×4 at 0.1670 0.3581 0.1733
O ×4 at 0.1867 0.2923 0.8275
O ×4 at 0.1758 0.5049 0.0207
O ×4 at 0.2547 0.3728 0.3280
O ×4 at 0.2448 0.4213 0.6726
O ×4 at 0.3329 0.4092 0.8481
O ×4 at 0.3783 0.3899 0.0702
O ×4 at 0.3921 0.3998 0.2526
Volume 551.6 Å³ per formula unit, formation energy −116.37 eV per formula unit

### NaMgHf3P3S3O24
Space group P1 (No. 1), 105 atoms in the conventional cell
Cell: a = 8.722 Å, b = 8.744 Å, c = 22.436 Å, α = 89.83 °, β = 89.93 °, γ = 60.10 °
Na: neighbours 6 O at 2.33–2.74 Å
Hf: neighbours 6 O at 1.96–2.16 Å
Mg: neighbours 6 O at 1.93–2.20 Å
P: neighbours 4 O at 1.48–1.55 Å
S: neighbours 4 O at 1.43–1.49 Å
O: neighbours 0 to 1 S at 1.43–1.49 Å, 0 to 1 Hf at 1.96–2.16 Å, 0 to 1 P at 1.48–1.55 Å, 0 to 1 Mg at 1.93–2.20 Å, 0 to 1 Na at 2.33–2.74 Å
Volume 494.4 Å³ per formula unit, formation energy −92.59 eV per formula unit

### CsV6S8
Space group P-3 (No. 147), 15 atoms in the conventional cell
Cell: a = 9.298 Å, c = 3.296 Å
Cs ×1 at 0.0000 0.0000 0.5000
V ×6 at 0.1191 0.6307 0.2523
S ×2 at 0.6667 0.3333 0.2484
S ×6 at 0.3017 0.9465 0.2447
Volume 246.8 Å³ per formula unit, formation energy −18.20 eV per formula unit